## SrO with oxides of the alkaline earth metals (computed, ±13 kJ/mol)

| element | reaction | reaction energy per formula unit formed (kJ/mol) | change in volume (%) |
| --- | --- | --- | --- |
| Be | 3 BeO + SrO -> SrBe3O4 | 0 | 7.8 |
| Ca | 3 CaO + SrO -> SrCa3O4 | 32 | 0.6 |
| Ba | 3 BaO + SrO -> Ba3SrO4 | 28 | 0.5 |

* * *

## Y2O3 with oxides of the alkaline earth metals (±0.12 eV)

| element | reaction | reaction energy per formula unit formed (eV) |
| --- | --- | --- |
| Be | BeO + Y2O3 = BeY2O4 | 0.24 |
| Sr | SrO + Y2O3 = SrY2O4 | -0.10 |
| Ba | BaO + Y2O3 = BaY2O4 | -0.25 |

* * *

## BaTe with tellurides of the lanthanides (±20 kJ/mol)

element  reaction                  reaction energy per formula unit formed (kJ/mol)
Sm       Sm2Te3 + BaTe ⟶ BaSm2Te4  -8
Gd       Gd2Te3 + BaTe ⟶ BaGd2Te4  -16
Tb       Tb2Te3 + BaTe ⟶ BaTb2Te4  -28
Dy       Dy2Te3 + BaTe ⟶ BaDy2Te4  -32
Ho       Ho2Te3 + BaTe ⟶ BaHo2Te4  -33
Er       Er2Te3 + BaTe ⟶ BaEr2Te4  -33
Tm       Tm2Te3 + BaTe ⟶ BaTm2Te4  -34
Lu       Lu2Te3 + BaTe ⟶ BaLu2Te4  -32